Crystal structures (computed, machine-learned potential, ±5 kJ/mol per atom)

### Li3SrMnN3
Space group R-3 (No. 148), 48 atoms in the conventional cell
Cell: a = 5.831 Å, c = 18.922 Å
Sr ×6 at 0.6667 0.3333 0.9963; neighbours 6 N at 2.62–2.74 Å
Li ×18 at 0.7255 0.0341 0.7977; neighbours 4 N at 2.06–2.22 Å
Mn ×6 at 0.0000 0.0000 0.9334; neighbours 3 N at 1.77 Å, 1 Mn at 2.52 Å
N ×18 at 0.6255 0.6618 0.7566; neighbours 1 Mn at 1.77 Å, 4 Li at 2.06–2.22 Å, 2 Sr at 2.62–2.74 Å
Volume 92.9 Å³ per formula unit, formation energy -491 kJ/mol

---

### MgYbGa4
Space group P-6m2 (No. 187), 6 atoms in the conventional cell
Cell: a = 4.369 Å, c = 6.895 Å
Yb ×1 at 0.6667 0.3333 0.5000; neighbours 12 Ga at 2.92–3.26 Å, 2 Mg at 3.45 Å, 6 Yb at 4.37 Å
Mg ×1 at 0.6667 0.3333 0.0000; neighbours 12 Ga at 2.87–3.21 Å, 2 Yb at 3.45 Å
Ga ×2 at 0.3333 0.6667 0.2869; neighbours 4 Ga at 2.59–2.94 Å, 3 Yb at 2.92 Å, 3 Mg at 3.21 Å
Ga ×2 at 0.0000 0.0000 0.1996; neighbours 4 Ga at 2.59–2.75 Å, 3 Mg at 2.87 Å, 3 Yb at 3.26 Å
Volume 114.0 Å³ per formula unit, formation energy -246 kJ/mol

---

### GdYAl4
Space group F-43m (No. 216), 24 atoms in the conventional cell
Cell: a = 7.855 Å
Gd ×4 at 0.2500 0.7500 0.7500; neighbours 12 Al at 3.26 Å, 4 Y at 3.40 Å
Y ×4 at 0.5000 0.0000 0.5000; neighbours 12 Al at 3.26 Å, 4 Gd at 3.40 Å
Al ×16 at 0.8751 0.3751 0.1249; neighbours 6 Al at 2.78 Å, 3 Gd at 3.26 Å, 3 Y at 3.26 Å
Volume 121.2 Å³ per formula unit, formation energy -331 kJ/mol